## Polymorphs of CrNiP (calculated, from a machine-learned potential, ±1.9 kJ/mol)

A) P-62m, 34.7 Å³ per formula unit, energy above the lowest 2.7 kJ/mol
   Cr: 5 P at 2.38–2.50 Å, 6 Ni at 2.65–2.73 Å, 4 Cr at 3.07 Å
   Ni: 4 P at 2.22–2.30 Å, 2 Ni at 2.57 Å, 6 Cr at 2.65–2.73 Å
   P: 3 Ni at 2.22 Å, 6 Cr at 2.50 Å
   P: 6 Ni at 2.30 Å, 3 Cr at 2.38 Å
B) Pnma, 34.9 Å³ per formula unit, energy above the lowest 0.0 kJ/mol
   Cr: 5 P at 2.42–2.55 Å, 6 Ni at 2.71–2.78 Å, 4 Cr at 2.93–3.12 Å
   Ni: 4 P at 2.22–2.27 Å, 2 Ni at 2.54 Å, 6 Cr at 2.71–2.78 Å
   P: 4 Ni at 2.22–2.27 Å, 5 Cr at 2.42–2.55 Å


## Polymorphs of CrO (±7 meV/atom)

a) P4_2/mnm, 23.3 Å³ per formula unit, energy above the lowest 0 meV/atom; a = 4.187 Å, c = 5.315 Å
   Cr (0.768, 0.768, 0.000): 4 O at 1.99 Å
   O (0.500, 0.000, 0.250): 4 Cr at 1.99 Å
b) P2/m, 23.5 Å³ per formula unit, energy above the lowest 75 meV/atom; a = 2.894 Å, b = 8.114 Å, c = 3.008 Å, β = 90.3 °
   Cr (0.500, 0.328, 0.500): 4 O at 1.98–2.01 Å
   Cr (0.000, 0.000, 0.000): 4 O at 2.00 Å
   O (0.000, 0.500, 0.500): 4 Cr at 2.01 Å
   O (0.000, 0.162, 0.500): 4 Cr at 1.98–2.00 Å
c) I4/mmm, 22.5 Å³ per formula unit, energy above the lowest 115 meV/atom; a = 2.885 Å, c = 5.397 Å
   Cr (0.500, 0.500, 0.500): 4 O at 2.04 Å
   O (0.500, 0.500, 0.000): 4 Cr at 2.04 Å


## Polymorphs of CrO3F3 (±1.1 kcal/mol)

1) P1, 110.8 Å³ per formula unit, relative energy 0.0 kcal/mol; a = 4.159 Å, b = 5.114 Å, c = 5.782 Å, α = 83.4 °, β = 77.9 °, γ = 67.2 °
   Cr (0.046, 0.995, 0.846): 1 O at 1.55 Å, 3 F at 1.72 Å
   O (0.177, 0.537, 0.413): 1 O at 1.21 Å
   O (0.480, 0.452, 0.309): 1 O at 1.21 Å
   O (0.969, 0.724, 0.929): 1 Cr at 1.55 Å
   F (0.197, 0.063, 0.080): 1 Cr at 1.73 Å
   F (0.706, 0.305, 0.792): 1 Cr at 1.72 Å
   F (0.425, 0.925, 0.632): 1 Cr at 1.73 Å
2) P1, 116.8 Å³ per formula unit, relative energy 50.9 kcal/mol; a = 4.664 Å, b = 4.799 Å, c = 5.877 Å, α = 87.6 °, β = 85.6 °, γ = 63.0 °
   Cr (0.023, 0.069, 0.854): 2 O at 1.57 Å, 2 F at 1.72 Å
   O (0.372, 0.041, 0.846): 1 Cr at 1.57 Å
   O (0.336, 0.772, 0.382): 1 F at 1.35 Å
   O (0.844, 0.238, 0.082): 1 Cr at 1.57 Å
   F (0.054, 0.698, 0.862): 1 Cr at 1.72 Å
   F (0.550, 0.889, 0.345): 1 O at 1.35 Å
   F (0.821, 0.293, 0.628): 1 Cr at 1.72 Å